## Lowest-energy products of mixtures of solids, 0 K (calculated, machine-learned potential)

NdBr3 + LuBr3: no products of lower energy found
PbF2 + Hg2F2: no products of lower energy found
CuS + IrS2: no products of lower energy found
2 SbCl3 + 3 Sn → 2 Sb + 3 SnCl2   -2.28 ± 0.2 eV